# Crystal structure (calculated, from a machine-learned potential, ±0.03 eV per atom)

### Y3MnAlS7
Space group P6_3 (No. 173), 24 atoms in the conventional cell
Cell: a = 9.599 Å, c = 6.115 Å
Y ×6 at 0.1518 0.3801 0.2315; neighbours 7 S at 2.74–2.96 Å
Mn ×2 at 0.0000 0.0000 0.0507; neighbours 6 S at 2.51–2.61 Å
Al ×2 at 0.3333 0.6667 0.6560; neighbours 4 S at 2.22 Å
S ×6 at 0.1052 0.2465 0.8145; neighbours 2 Mn at 2.51–2.61 Å, 3 Y at 2.78–2.90 Å
S ×6 at 0.4281 0.5198 0.4999; neighbours 1 Al at 2.24 Å, 3 Y at 2.74–2.96 Å
S ×2 at 0.3333 0.6667 0.0198; neighbours 1 Al at 2.22 Å, 3 Y at 2.74 Å
Volume 244.0 Å³ per formula unit, formation energy −23.94 eV per formula unit
Same arrangement of atoms: NiEr3GaS7

---

# Crystal structures (±0.05 eV/atom)

### Ta3Mn8Al
Space group P3m1 (No. 156), 12 atoms in the conventional cell
Cell: a = 4.790 Å, c = 7.881 Å
Ta ×1; neighbours 12 Mn at 2.78–2.82 Å, 3 Al at 2.93 Å, 1 Ta at 2.96 Å
Ta ×1; neighbours 12 Mn at 2.80–2.82 Å, 4 Ta at 2.96 Å
Ta ×1; neighbours 12 Mn at 2.78–2.88 Å, 1 Al at 2.88 Å, 3 Ta at 2.97 Å
Mn ×1; neighbours 6 Mn at 2.41–2.44 Å, 3 Al at 2.81 Å, 3 Ta at 2.81 Å
Mn ×1; neighbours 6 Mn at 2.42–2.47 Å, 6 Ta at 2.80–2.83 Å
Mn ×3; neighbours 6 Mn at 2.33–2.47 Å, 4 Ta at 2.78–2.82 Å, 2 Al at 2.81 Å
Mn ×3; neighbours 6 Mn at 2.30–2.49 Å, 1 Al at 2.79 Å, 5 Ta at 2.82–2.88 Å
Al ×1; neighbours 12 Mn at 2.79–2.81 Å, 4 Ta at 2.88–2.93 Å
Volume 156.6 Å³ per formula unit, formation energy -0.207 eV/atom

### TaMn2Al
Space group Fm-3m (No. 225), 16 atoms in the conventional cell
Cell: a = 6.000 Å
Ta ×4; neighbours 8 Mn at 2.60 Å, 6 Al at 3.00 Å, 12 Ta at 4.24 Å
Mn ×8; neighbours 4 Al at 2.60 Å, 4 Ta at 2.60 Å, 6 Mn at 3.00 Å
Al ×4; neighbours 8 Mn at 2.60 Å, 6 Ta at 3.00 Å
Volume 54.0 Å³ per formula unit, formation energy -0.278 eV/atom

### TbMn6Al6
Space group Immm (No. 71), 26 atoms in the conventional cell
Cell: a = 5.076 Å, b = 8.724 Å, c = 8.791 Å
Tb ×2; neighbours 8 Al at 2.97–3.08 Å, 12 Mn at 3.27–3.35 Å
Mn ×8; neighbours 4 Mn at 2.54 Å, 6 Al at 2.56–2.66 Å, 2 Tb at 3.35 Å
Mn ×4; neighbours 4 Mn at 2.54 Å, 6 Al at 2.67–2.70 Å, 2 Tb at 3.27 Å
Al ×4; neighbours 6 Mn at 2.66 Å, 3 Al at 2.69–2.85 Å, 1 Tb at 3.05 Å
Al ×4; neighbours 6 Mn at 2.66–2.70 Å, 3 Al at 2.79–2.99 Å, 1 Tb at 2.97 Å
Al ×4; neighbours 6 Mn at 2.56–2.70 Å, 4 Al at 2.85–2.99 Å, 2 Tb at 3.08 Å
Volume 194.7 Å³ per formula unit, formation energy -0.261 eV/atom